Crystal structures of LiAlH2SiO5 (calculated, ±1.5 kcal/mol)

A) Pna2_1, 112.3 Å³ per formula unit, energy above the lowest 24.4 kcal/mol; a = 11.693 Å, b = 7.157 Å, c = 5.370 Å
   Li: 4 O at 1.96–2.02 Å
   Al: 4 O at 1.70–1.81 Å
   Si: 4 O at 1.59–1.68 Å
   H: 1 O at 0.97 Å
   O: 0 to 1 Si at 1.59–1.68 Å, 0 to 1 Al at 1.70–1.81 Å, 0 to 2 H at 0.97 Å, 0 to 2 Li at 1.96–2.02 Å

B) Pna2_1, 104.3 Å³ per formula unit, energy above the lowest 0.1 kcal/mol; a = 10.460 Å, b = 8.061 Å, c = 4.947 Å
   Li: 4 O at 1.92–1.98 Å
   Al: 4 O at 1.74–1.76 Å
   Si: 4 O at 1.61–1.63 Å
   H: 1 O at 0.97 Å
   O: 0 to 1 Si at 1.61–1.63 Å, 0 to 1 Al at 1.74–1.76 Å, 0 to 1 Li at 1.92–1.98 Å, 0 to 2 H at 0.97 Å

C) Pna2_1, 104.4 Å³ per formula unit, energy above the lowest 0.0 kcal/mol; a = 10.417 Å, b = 8.104 Å, c = 4.948 Å
   Li: 4 O at 1.91–1.97 Å
   Al: 4 O at 1.73–1.76 Å
   Si: 4 O at 1.61–1.63 Å
   H: 1 O at 0.97 Å
   O: 0 to 1 Si at 1.61–1.63 Å, 0 to 1 Al at 1.73–1.76 Å, 0 to 1 Li at 1.91–1.97 Å, 0 to 2 H at 0.97 Å

D) Pc, 112.3 Å³ per formula unit, energy above the lowest 24.4 kcal/mol; a = 5.369 Å, b = 7.159 Å, c = 11.690 Å, β = 90.1 °
   Li: 4 O at 1.96–2.02 Å
   Al: 4 O at 1.70–1.81 Å
   Si: 4 O at 1.59–1.68 Å
   H: 1 O at 0.97 Å
   O: 0 to 1 Si at 1.59–1.68 Å, 0 to 1 Al at 1.70–1.81 Å, 0 to 2 H at 0.97 Å, 0 to 2 Li at 1.96–2.02 Å

* * *

Crystal structures of LiAlO2 (±0.6 kcal/mol)

A) R-3m, 31.6 Å³ per formula unit, energy above the lowest 0.0 kcal/mol
   Li: 6 O at 2.09 Å
   Al: 6 O at 1.90 Å
   O: 3 Al at 1.90 Å, 3 Li at 2.09 Å

B) P-4m2, 30.5 Å³ per formula unit, energy above the lowest 6.1 kcal/mol
   Li: 6 O at 1.92–2.43 Å
   Al: 6 O at 1.85–2.08 Å
   O: 2 to 4 Al at 1.85–2.08 Å, 2 to 4 Li at 1.92–2.43 Å

C) P4_12_12, 41.2 Å³ per formula unit, energy above the lowest 1.6 kcal/mol
   Li: 4 O at 1.93–2.04 Å
   Al: 4 O at 1.75 Å
   O: 2 Al at 1.75 Å, 2 Li at 1.93–2.04 Å

* * *

Crystal structures of LiAlSi3O8 (±2 kcal/mol)

1) P-1, 150.5 Å³ per formula unit, relative energy 0.0 kcal/mol; a = 7.016 Å, b = 7.213 Å, c = 7.495 Å, α = 115.7 °, β = 110.5 °, γ = 97.9 °
   Li: 4 O at 2.05–2.16 Å
   Al: 4 O at 1.73–1.76 Å
   Si: 4 O at 1.59–1.65 Å
   O: 1 to 2 Si at 1.59–1.65 Å, 0 to 1 Li at 2.05–2.16 Å, 0 to 1 Al at 1.73–1.76 Å
2) P-1, 182.4 Å³ per formula unit, relative energy 209.7 kcal/mol; a = 7.323 Å, b = 7.642 Å, c = 7.971 Å, α = 61.5 °, β = 77.8 °, γ = 68.7 °
   Li: 3 O at 1.80–2.04 Å
   Al: 4 O at 1.70–1.85 Å
   Si: 3 to 5 O at 1.57–1.81 Å, 1 Si at 2.34–2.65 Å
   O: 0 to 1 O at 1.53 Å, 1 to 3 Si at 1.57–1.81 Å, 0 to 1 Al at 1.70–1.85 Å, 0 to 2 Li at 1.80–2.04 Å